Crystal structure (computed, from a machine-learned potential, ±0.03 eV per atom)

### MgCoFe4O8
Space group R3m (No. 160), 42 atoms in the conventional cell
Cell: a = 5.910 Å, c = 14.504 Å
Mg ×3 at 0.0000 0.0000 0.0005
Fe ×3 at 0.3333 0.6667 0.2889
Fe ×9 at 0.8357 0.6715 0.1657
Co ×3 at 0.3333 0.6667 0.0445
O ×9 at 0.5081 0.0162 0.2454
O ×3 at 0.6667 0.3333 0.0881
O ×9 at 0.1543 0.3086 0.0897
O ×3 at 0.0000 0.0000 0.2423
Volume 146.3 Å³ per formula unit, formation energy -26.06 eV per formula unit

Crystal structures (±0.05 eV/atom)

CdOF
Space group P2_1/c (No. 14), 12 atoms in the conventional cell
Cell: a = 3.900 Å, b = 6.748 Å, c = 6.102 Å, β = 113.06 °
Cd ×4 at 0.3443 0.6488 0.2233; neighbours 4 F at 2.25–2.37 Å, 3 O at 2.27–2.34 Å
O ×4 at 0.8129 0.4554 0.4716; neighbours 1 O at 1.49 Å, 3 Cd at 2.27–2.34 Å
F ×4 at 0.7272 0.6357 0.0026; neighbours 4 Cd at 2.25–2.37 Å
Volume 36.9 Å³ per formula unit, formation energy -1.511 eV/atom

MnPdSb
Space group F-43m (No. 216), 12 atoms in the conventional cell
Cell: a = 6.123 Å
Mn ×4 at 0.5000 0.0000 0.5000; neighbours 4 Sb at 2.65 Å, 4 Pd at 2.65 Å
Sb ×4 at 0.7500 0.2500 0.2500; neighbours 4 Mn at 2.65 Å, 6 Pd at 3.06 Å
Pd ×4 at 0.7500 0.7500 0.2500; neighbours 4 Mn at 2.65 Å, 6 Sb at 3.06 Å
Volume 57.4 Å³ per formula unit, formation energy -0.163 eV/atom
Same arrangement of atoms: VRhSi, ScAgSi, TaRuSb, TiTaAl

HgH16N4Br6
Space group P4/mnc (No. 128), 54 atoms in the conventional cell
Cell: a = 9.058 Å, c = 8.721 Å
Hg ×2 at 0.5000 0.5000 0.5000; neighbours 6 Br at 2.47–3.24 Å
H ×16 at 0.7622 0.3532 0.8163; neighbours 1 N at 1.02 Å
H ×16 at 0.0537 0.6450 0.1797; neighbours 1 N at 1.03 Å
Br ×8 at 0.6388 0.1705 0.5000; neighbours 1 Hg at 3.24 Å
Br ×4 at 0.5000 0.5000 0.2163; neighbours 1 Hg at 2.47 Å
N ×8 at 0.8546 0.3546 0.2500; neighbours 4 H at 1.02 Å
Volume 357.8 Å³ per formula unit, formation energy -0.562 eV/atom